Relaxed crystal structure (computed, from a machine-learned potential, ±0.03 eV per atom)

### ScS2
Space group P4_2/mnm (No. 136), 6 atoms in the conventional cell
Cell: a = 5.978 Å, c = 3.758 Å
Sc ×2 at 0.0000 0.0000 0.0000
S ×4 at 0.2972 0.2972 0.0000
Volume 67.1 Å³ per formula unit, formation energy -4.13 eV per formula unit